## Crystal structure (computed, from a machine-learned potential, ±0.05 eV/atom)

SmPdP
Space group P6_3/mmc (No. 194), 6 atoms in the conventional cell
Cell: a = 4.178 Å, c = 7.573 Å
Sm ×2; neighbours 6 Pd at 3.07 Å, 6 P at 3.07 Å, 8 Sm at 3.79–4.18 Å
P ×2; neighbours 3 Pd at 2.41 Å, 6 Sm at 3.07 Å
Pd ×2; neighbours 3 P at 2.41 Å, 6 Sm at 3.07 Å
Volume 57.2 Å³ per formula unit, formation energy -1.377 eV/atom
Same arrangement of atoms: CeNiSn, SrCuBi, CaZnSi, CePdSb

## Crystal structures

### Li3AuF6
Space group R3 (No. 146), 30 atoms in the conventional cell
Cell: a = 5.104 Å, c = 13.889 Å
Li ×3 at 0.0000 0.0000 0.7021; neighbours 6 F at 1.93–2.14 Å
Li ×3 at 0.3333 0.6667 0.8774; neighbours 6 F at 1.89–2.26 Å
Li ×3 at 0.6667 0.3333 0.8316; neighbours 6 F at 1.98–2.07 Å
Au ×3 at 0.3333 0.6667 0.6708; neighbours 6 F at 2.09 Å
F ×9 at 0.6563 0.0235 0.9300; neighbours 3 Li at 1.89–2.14 Å, 1 Au at 2.09 Å
F ×9 at 0.0145 0.3444 0.7648; neighbours 3 Li at 1.93–2.26 Å, 1 Au at 2.09 Å
Volume 104.5 Å³ per formula unit, formation energy -2.209 eV/atom

### CsIn3O5
Space group Pnma (No. 62), 36 atoms in the conventional cell
Cell: a = 10.048 Å, b = 3.335 Å, c = 16.431 Å
Cs ×4 at 0.5309 0.7500 0.6205; neighbours 8 O at 3.02–3.49 Å
In ×4 at 0.1816 0.7500 0.6806; neighbours 6 O at 2.09–2.34 Å
In ×4 at 0.6453 0.2500 0.9891; neighbours 6 O at 2.09–2.33 Å
In ×4 at 0.8905 0.2500 0.6641; neighbours 6 O at 2.06–2.58 Å
O ×4 at 0.6942 0.2500 0.2174; neighbours 3 In at 2.07–2.09 Å, 2 Cs at 3.19–3.49 Å
O ×4 at 0.2704 0.2500 0.6127; neighbours 3 In at 2.09–2.20 Å, 2 Cs at 3.11 Å
O ×4 at 0.7787 0.2500 0.5556; neighbours 3 In at 2.11–2.14 Å, 2 Cs at 3.18 Å
O ×4 at 0.9767 0.2500 0.4238; neighbours 6 In at 2.22–2.58 Å
O ×4 at 0.5673 0.2500 0.7719; neighbours 3 In at 2.06–2.17 Å, 2 Cs at 3.02 Å
Volume 137.7 Å³ per formula unit, formation energy -1.877 eV/atom

### Mg5Ga
Space group P-62m (No. 189), 6 atoms in the conventional cell
Cell: a = 5.414 Å, c = 5.032 Å
Mg ×3 at 0.6738 0.0000 0.5000; neighbours 10 Mg at 3.06–3.16 Å, 2 Ga at 3.07 Å
Mg ×2 at 0.3333 0.6667 0.0000; neighbours 9 Mg at 3.11–3.13 Å, 3 Ga at 3.13 Å
Ga ×1 at 0.0000 0.0000 0.0000; neighbours 12 Mg at 3.07–3.13 Å
Volume 127.7 Å³ per formula unit, formation energy -0.031 eV/atom